## Polymorphs of Au3Sb (computed, machine-learned potential, ±3 kJ/mol)

A) I4/mmm, 74.1 Å³ per formula unit, relative energy 0.0 kJ/mol; a = 4.170 Å, c = 8.529 Å
   Sb (0.000, 0.000, 0.000): 12 Au at 2.95–2.98 Å
   Au (0.500, 0.000, 0.750): 8 Au at 2.95–2.98 Å, 4 Sb at 2.98 Å
   Au (0.000, 0.000, 0.500): 4 Sb at 2.95 Å, 8 Au at 2.98 Å
B) Pm-3m, 74.4 Å³ per formula unit, relative energy 0.6 kJ/mol; a = 4.205 Å
   Sb (0.500, 0.500, 0.500): 12 Au at 2.97 Å
   Au (0.500, 0.000, 0.000): 4 Sb at 2.97 Å, 8 Au at 2.97 Å

## K2AuSbZ6, Z = Cl, Br and I, space group Fm-3m (No. 225) (±3 kJ/mol per atom)

| compound | a (Å) | shortest distance from Z (Å) | energy of formation (kJ/mol) |
| --- | --- | --- | --- |
| K2AuSbCl6 | 10.488 | 2.61 | -1178 |
| K2AuSbBr6 | 10.982 | 2.73 | -926 |
| K2AuSbI6 | 11.696 | 2.88 | -672 |

## R5Au2Sb, R = Tb, Dy, Ho and Er, space group I4/mcm (No. 140) (±5 kJ/mol per atom)

- Tb5Au2Sb: a 7.913 Å, c 13.214 Å, R–Au distance 3.00 Å, formation energy from the elements -629 kJ/mol
- Dy5Au2Sb: a 7.888 Å, c 13.108 Å, R–Au distance 2.99 Å, formation energy from the elements -634 kJ/mol
- Ho5Au2Sb: a 7.881 Å, c 12.983 Å, R–Au distance 2.97 Å, formation energy from the elements -637 kJ/mol
- Er5Au2Sb: a 7.861 Å, c 12.912 Å, R–Au distance 2.96 Å, formation energy from the elements -638 kJ/mol

## Crystal structures (±0.05 eV per atom)

BaAuSb
Space group P6_3/mmc (No. 194), 6 atoms in the conventional cell
Cell: a = 4.728 Å, c = 9.253 Å
Ba ×2 at 0.0000 0.0000 0.0000
Sb ×2 at 0.6667 0.3333 0.2500
Au ×2 at 0.3333 0.6667 0.2500
Volume 89.6 Å³ per formula unit, formation energy -3.03 eV per formula unit

Li2FeBO4
Space group Pca2_1 (No. 29), 64 atoms in the conventional cell
Cell: a = 8.811 Å, b = 4.711 Å, c = 13.764 Å
Li ×4 at 0.4994 0.0365 0.4442
Li ×4 at 0.4943 0.5324 0.0660
Li ×4 at 0.7286 0.9356 0.7646
Li ×4 at 0.7200 0.4554 0.6720
Fe ×4 at 0.5219 0.5211 0.3033
Fe ×4 at 0.7258 0.4767 0.9434
B ×4 at 0.5067 0.0292 0.1875
B ×4 at 0.7411 0.9836 0.5774
O ×4 at 0.5166 0.2773 0.6887
O ×4 at 0.5028 0.8762 0.7915
O ×4 at 0.6199 0.8266 0.6322
O ×4 at 0.5214 0.3617 0.9306
O ×4 at 0.6570 0.1226 0.1510
O ×4 at 0.7363 0.5471 0.3109
O ×4 at 0.6704 0.2060 0.5163
O ×4 at 0.6720 0.7871 0.0188
Volume 71.4 Å³ per formula unit, formation energy -17.80 eV per formula unit

## Q3Au3Sb4, Q = La, Er, Tm and Lu, space group I-43d (No. 220)

compound,a (Å),volume per formula unit (Å³),Q–Au distance (Å),energy of formation (eV per formula unit)
La3Au3Sb4,10.077,255.8,3.09,-10.43
Er3Au3Sb4,9.738,230.9,2.98,-9.01
Tm3Au3Sb4,9.725,230.0,2.98,-8.76
Lu3Au3Sb4,9.680,226.7,2.96,-8.23

## Polymorphs of BaAuSb (±0.5 kcal/mol)

a) P2_1, 98.2 Å³ per formula unit, relative energy 14.1 kcal/mol; a = 5.302 Å, b = 6.958 Å, c = 5.430 Å, β = 101.4 °
   Ba (0.351, 0.750, 0.669): 6 Au at 3.32–4.13 Å, 5 Sb at 3.46–3.58 Å, 8 Ba at 4.37–5.30 Å
   Sb (0.769, 0.750, 0.245): 2 Au at 2.63 Å, 5 Ba at 3.46–3.58 Å
   Au (0.002, 0.500, 0.002): 2 Sb at 2.63 Å, 6 Ba at 3.32–4.13 Å
b) P6_3/mmc, 89.6 Å³ per formula unit, relative energy 0.0 kcal/mol; a = 4.728 Å, c = 9.253 Å
   Ba (0.000, 0.000, 0.000): 6 Sb at 3.58 Å, 6 Au at 3.58 Å, 8 Ba at 4.63–4.73 Å
   Sb (0.667, 0.333, 0.250): 3 Au at 2.73 Å, 6 Ba at 3.58 Å
   Au (0.333, 0.667, 0.250): 3 Sb at 2.73 Å, 6 Ba at 3.58 Å

## M2AuSbCl6, M = K, Rb and Cs, space group Fm-3m (No. 225) (±0.03 eV per atom)

- K2AuSbCl6: a 10.488 Å, volume per formula unit 288.4 Å³, M–Cl distance 3.71 Å, formation energy from the elements -12.21 eV per formula unit
- Rb2AuSbCl6: a 10.516 Å, volume per formula unit 290.7 Å³, M–Cl distance 3.72 Å, formation energy from the elements -12.76 eV per formula unit
- Cs2AuSbCl6: a 10.564 Å, volume per formula unit 294.8 Å³, M–Cl distance 3.74 Å, formation energy from the elements -13.46 eV per formula unit

## Polymorphs of Sc2AuCd (±0.6 kcal/mol)

a) Pmm2, 79.8 Å³ per formula unit, energy above the lowest 0.0 kcal/mol
   Sc: 4 Cd at 2.95 Å, 4 Au at 2.96 Å, 6 Sc at 3.38–3.47 Å
   Sc: 4 Au at 2.95 Å, 4 Cd at 2.96 Å, 6 Sc at 3.38–3.47 Å
   Cd: 8 Sc at 2.95 Å, 4 Au at 3.37–3.42 Å, 2 Cd at 3.47 Å
   Au: 8 Sc at 2.95 Å, 4 Cd at 3.37–3.42 Å
b) Fm-3m, 79.9 Å³ per formula unit, energy above the lowest 0.6 kcal/mol
   Sc: 4 Au at 2.96 Å, 4 Cd at 2.96 Å, 6 Sc at 3.42 Å
   Cd: 8 Sc at 2.96 Å, 6 Au at 3.42 Å
   Au: 8 Sc at 2.96 Å, 6 Cd at 3.42 Å